## Average voltages against Zn, lowest structures at 0 K (computed, ±0.13 V)

Li3Fe2P3O12: step Li3Fe2P3O12 to Li3ZnFe2P3O12; Zn per unit of it 0 to 1; voltage against Zn metal 1.12 V. MgNi4O8: step MgNi4O8 to MgZnNi4O8; Zn per unit of it 0 to 1; voltage against Zn metal 1.84 V. MgV3O8: step MgV3O8 to MgZn2V3O8; Zn per unit of it 0 to 2; voltage against Zn metal 0.98 V. MgV4O10: step MgV4O10 to MgZnV4O10; Zn per unit of it 0 to 1; voltage against Zn metal 1.20 V.